# Pd2AgM, M = Zn, Cd and Hg, space group Fm-3m (No. 225) (calculated, ±5 kJ/mol per atom)

Pd2AgZn: a 6.180 Å; volume per formula unit 59.0 Å³; M–Pd distance 2.68 Å; formation energy from the elements -139 kJ/mol. Pd2AgCd: a 6.346 Å; volume per formula unit 63.9 Å³; M–Pd distance 2.75 Å; formation energy from the elements -123 kJ/mol. Pd2AgHg: a 6.366 Å; volume per formula unit 64.5 Å³; M–Pd distance 2.76 Å; formation energy from the elements -99 kJ/mol.

---

# PdSbG, G = S, Se and Te, space group P2_13 (No. 198) (±3 kJ/mol per atom)

PdSbS: a 6.165 Å; shortest distance from G 2.49 Å; energy of formation -133 kJ/mol. PdSbSe: a 6.302 Å; shortest distance from G 2.60 Å; energy of formation -136 kJ/mol. PdSbTe: a 6.514 Å; shortest distance from G 2.72 Å; energy of formation -123 kJ/mol.

---

# Pm2CdR, R = Si, Ge and Sn, space group Fm-3m (No. 225) (±1.2 kcal/mol per atom)

compound  a (Å)  R–Pm distance (Å)  formation energy (kcal/mol)
Pm2CdSi   7.293  3.16               -42
Pm2CdGe   7.336  3.18               -52
Pm2CdSn   7.543  3.27               -57

---

# Pm2CuJ, J = Si, Ge and Sn, space group Fm-3m (No. 225) (±0.05 eV per atom)

Pm2CuSi: a 7.073 Å; volume per formula unit 88.4 Å³; J–Pm distance 3.06 Å; energy of formation -1.85 eV per formula unit. Pm2CuGe: a 7.116 Å; volume per formula unit 90.1 Å³; J–Pm distance 3.08 Å; energy of formation -2.23 eV per formula unit. Pm2CuSn: a 7.364 Å; volume per formula unit 99.8 Å³; J–Pm distance 3.19 Å; energy of formation -2.13 eV per formula unit.

---

# PmRIn2, R = Nd, Sm, Gd, Dy and Ho, space group Fm-3m (No. 225) (±1.2 kcal/mol per atom)

- PmNdIn2: a 7.611 Å, volume per formula unit 110.2 Å³, R–In distance 3.30 Å, formation energy from the elements -57 kcal/mol
- PmSmIn2: a 7.583 Å, volume per formula unit 109.0 Å³, R–In distance 3.28 Å, formation energy from the elements -57 kcal/mol
- PmGdIn2: a 7.551 Å, volume per formula unit 107.6 Å³, R–In distance 3.27 Å, formation energy from the elements -55 kcal/mol
- PmDyIn2: a 7.512 Å, volume per formula unit 106.0 Å³, R–In distance 3.25 Å, formation energy from the elements -56 kcal/mol
- PmHoIn2: a 7.497 Å, volume per formula unit 105.3 Å³, R–In distance 3.25 Å, formation energy from the elements -56 kcal/mol

---

# PmXAl2, X = Gd, Ho, Er, Tm and Lu, space group Fm-3m (No. 225) (±0.05 eV per atom)

compound,a (Å),volume per formula unit (Å³),X–Al distance (Å),energy of formation (eV per formula unit)
PmGdAl2,7.251,95.3,3.14,-1.76
PmHoAl2,7.188,92.8,3.11,-1.85
PmErAl2,7.174,92.3,3.11,-1.83
PmTmAl2,7.162,91.9,3.10,-1.81
PmLuAl2,7.137,90.9,3.09,-1.76